Relaxed crystal structures (computed, ±1.2 kcal/mol per atom)

H4N2O3
Space group Pmmn (No. 59), 18 atoms in the conventional cell, origin choice 2
Cell: a = 5.403 Å, b = 5.606 Å, c = 4.831 Å
H ×4 at 0.2500 0.9000 0.5511; neighbours 1 N at 1.02 Å
H ×4 at 0.4028 0.7500 0.3070; neighbours 1 N at 1.02 Å
N ×2 at 0.2500 0.2500 0.0367; neighbours 3 O at 1.25 Å
N ×2 at 0.2500 0.7500 0.4305; neighbours 4 H at 1.02 Å
O ×4 at 0.2500 0.4435 0.9066; neighbours 1 N at 1.25 Å
O ×2 at 0.2500 0.2500 0.2948; neighbours 1 N at 1.25 Å
Volume 73.2 Å³ per formula unit, formation energy -102 kcal/mol

---

H3NO4
Space group Pna2_1 (No. 33), 32 atoms in the conventional cell
Cell: a = 6.164 Å, b = 8.568 Å, c = 5.418 Å
H ×4 at 0.8768 0.8251 0.0828; neighbours 1 O at 1.01 Å
H ×4 at 0.9107 0.7490 0.8038; neighbours 1 O at 1.01 Å
H ×4 at 0.8829 0.6356 0.0486; neighbours 1 O at 1.01 Å
N ×4 at 0.7985 0.9036 0.4779; neighbours 3 O at 1.25 Å
O ×4 at 0.7236 0.9810 0.6541; neighbours 1 N at 1.25 Å
O ×4 at 0.7841 0.9554 0.2625; neighbours 1 N at 1.25 Å
O ×4 at 0.8869 0.7750 0.5169; neighbours 1 N at 1.25 Å
O ×4 at 0.9438 0.7373 0.9851; neighbours 3 H at 1.01 Å
Volume 71.5 Å³ per formula unit, formation energy -132 kcal/mol

---

OsH12N4SO7
Space group P2_1/c (No. 14), 100 atoms in the conventional cell
Cell: a = 12.283 Å, b = 6.157 Å, c = 11.866 Å, β = 91.17 °
H ×4 at 0.0040 0.4971 0.2785; neighbours 1 N at 1.03 Å
H ×4 at 0.1284 0.5740 0.3236; neighbours 1 N at 1.03 Å
H ×4 at 0.0901 0.3124 0.3264; neighbours 1 N at 1.02 Å
H ×4 at 0.8578 0.7318 0.3773; neighbours 1 N at 1.03 Å
H ×4 at 0.8789 0.8647 0.4966; neighbours 1 N at 1.02 Å
H ×4 at 0.9724 0.8732 0.3993; neighbours 1 N at 1.02 Å
H ×4 at 0.4936 0.3147 0.2946; neighbours 1 N at 1.02 Å
H ×4 at 0.5638 0.1569 0.3796; neighbours 1 N at 1.02 Å
H ×4 at 0.4280 0.1585 0.3832; neighbours 1 N at 1.03 Å
H ×4 at 0.6997 0.6419 0.5355; neighbours 1 N at 1.03 Å
H ×4 at 0.7007 0.3771 0.5573; neighbours 1 N at 1.03 Å
H ×4 at 0.7028 0.4796 0.4256; neighbours 1 N at 1.02 Å
Os ×2 at 0.0000 0.5000 0.5000; neighbours 2 O at 1.73 Å, 4 N at 2.11 Å
Os ×2 at 0.5000 0.5000 0.5000; neighbours 2 O at 1.74 Å, 4 N at 2.11–2.13 Å
S ×4 at 0.7764 0.4802 0.1829; neighbours 4 O at 1.47–1.50 Å
N ×4 at 0.0646 0.4693 0.3374; neighbours 3 H at 1.02 Å, 1 Os at 2.11 Å
N ×4 at 0.9163 0.7750 0.4362; neighbours 3 H at 1.02 Å, 1 Os at 2.11 Å
N ×4 at 0.4962 0.2534 0.3744; neighbours 3 H at 1.02 Å, 1 Os at 2.13 Å
N ×4 at 0.6715 0.4964 0.5044; neighbours 3 H at 1.02 Å, 1 Os at 2.11 Å
O ×4 at 0.8937 0.3310 0.4580; neighbours 1 Os at 1.73 Å
O ×4 at 0.4970 0.2992 0.6026; neighbours 1 Os at 1.74 Å
O ×4 at 0.7531 0.2468 0.1915; neighbours 1 S at 1.47 Å
O ×4 at 0.8957 0.5122 0.1663; neighbours 1 S at 1.50 Å
O ×4 at 0.7177 0.5721 0.0837; neighbours 1 S at 1.48 Å
O ×4 at 0.7445 0.5959 0.2852; neighbours 1 S at 1.47 Å
O ×4 at 0.2819 0.9685 0.6311
Volume 224.3 Å³ per formula unit, formation energy -345 kcal/mol

---

H6PNO3
Space group P2_1/c (No. 14), 44 atoms in the conventional cell
Cell: a = 6.261 Å, b = 8.003 Å, c = 8.866 Å, β = 121.15 °
P ×4 at 0.9301 0.5991 0.1781; neighbours 1 H at 1.40 Å, 3 O at 1.50–1.58 Å
H ×4 at 0.8381 0.4455 0.0950; neighbours 1 P at 1.40 Å
H ×4 at 0.8303 0.7732 0.9549; neighbours 1 O at 0.99 Å
H ×4 at 0.3788 0.7619 0.1732; neighbours 1 N at 1.03 Å
H ×4 at 0.3492 0.8564 0.9930; neighbours 1 N at 1.03 Å
H ×4 at 0.2843 0.9588 0.1301; neighbours 1 N at 1.03 Å
H ×4 at 0.5789 0.9163 0.1923; neighbours 1 N at 1.02 Å
N ×4 at 0.4000 0.8716 0.1223; neighbours 4 H at 1.02 Å
O ×4 at 0.7686 0.7321 0.0312; neighbours 1 H at 0.99 Å, 1 P at 1.58 Å
O ×4 at 0.8641 0.6164 0.3178; neighbours 1 P at 1.50 Å
O ×4 at 0.2022 0.6100 0.2380; neighbours 1 P at 1.50 Å
Volume 95.0 Å³ per formula unit, formation energy -283 kcal/mol